Relaxed crystal structure (computed, ±0.03 eV per atom)

### CaCu3Mn2Ru2O12
Space group C2/m (No. 12), 40 atoms in the conventional cell
Cell: a = 10.313 Å, b = 7.302 Å, c = 7.289 Å, β = 134.99 °
Ca ×2 at 0.5000 0.5000 0.5000; neighbours 12 O at 2.57 Å
Mn ×4 at 0.2500 0.2500 0.5000; neighbours 6 O at 1.90–1.94 Å
Cu ×2 at 0.5000 0.0000 0.5000; neighbours 4 O at 1.93 Å
Cu ×2 at 0.5000 0.0000 0.0000; neighbours 4 O at 1.92 Å
Cu ×2 at 0.0000 0.0000 0.0000; neighbours 4 O at 1.93 Å
Ru ×4 at 0.7500 0.2500 0.0000; neighbours 6 O at 1.94–1.97 Å
O ×8 at 0.1775 0.6964 0.6727; neighbours 1 Mn at 1.90 Å, 1 Cu at 1.93 Å, 1 Ru at 1.97 Å, 1 Ca at 2.57 Å
O ×4 at 0.3039 0.0000 0.6253; neighbours 1 Cu at 1.93 Å, 2 Mn at 1.94 Å, 1 Ca at 2.57 Å
O ×4 at 0.8057 0.5000 0.9833; neighbours 1 Cu at 1.92 Å, 2 Ru at 1.94 Å, 1 Ca at 2.58 Å
O ×8 at 0.0044 0.8224 0.2001; neighbours 1 Mn at 1.91 Å, 1 Cu at 1.93 Å, 1 Ru at 1.97 Å, 1 Ca at 2.57 Å
Volume 194.1 Å³ per formula unit, formation energy -29.52 eV per formula unit

* * *

Relaxed crystal structures (±0.03 eV/atom)

### CaBi2ZrO6
Space group P1 (No. 1), 10 atoms in the conventional cell
Cell: a = 5.866 Å, b = 5.896 Å, c = 6.079 Å, α = 92.07 °, β = 118.36 °, γ = 117.82 °
Ca ×1 at 0.9792 0.9792 0.9989; neighbours 6 O at 2.25–2.45 Å
Zr ×1 at 0.9935 0.4913 0.5005; neighbours 6 O at 2.05–2.19 Å
Bi ×1 at 0.4321 0.6486 0.2794; neighbours 4 O at 2.10–2.88 Å
Bi ×1 at 0.3672 0.1386 0.7092; neighbours 4 O at 2.10–2.92 Å
O ×1 at 0.1608 0.8017 0.8253; neighbours 1 Zr at 2.11 Å, 2 Bi at 2.14–2.88 Å, 1 Ca at 2.32 Å
O ×1 at 0.9798 0.3350 0.1782; neighbours 1 Zr at 2.08 Å, 2 Bi at 2.15–2.92 Å, 1 Ca at 2.33 Å
O ×1 at 0.5280 0.3380 0.3165; neighbours 1 Zr at 2.06 Å, 1 Bi at 2.14 Å, 1 Ca at 2.45 Å
O ×1 at 0.4843 0.7124 0.6470; neighbours 1 Bi at 2.10 Å, 1 Zr at 2.18 Å, 1 Ca at 2.25 Å
O ×1 at 0.0250 0.8253 0.3429; neighbours 1 Bi at 2.10 Å, 1 Zr at 2.19 Å, 1 Ca at 2.26 Å
O ×1 at 0.0501 0.2299 0.7022; neighbours 1 Zr at 2.05 Å, 1 Bi at 2.15 Å, 1 Ca at 2.44 Å
Volume 154.4 Å³ per formula unit, formation energy -2.374 eV/atom

---

### FeOF
Space group Pm (No. 6), 18 atoms in the conventional cell
Cell: a = 4.661 Å, b = 3.036 Å, c = 13.876 Å, β = 90.83 °
Fe ×1 at 0.9813 0.0000 0.0025; neighbours 2 O at 1.91 Å, 4 F at 1.93–2.08 Å
Fe ×1 at 0.9842 0.0000 0.6677; neighbours 6 O at 1.98–2.00 Å
Fe ×1 at 0.9931 0.0000 0.3309; neighbours 1 O at 1.86 Å, 5 F at 1.93–2.04 Å
Fe ×1 at 0.4809 0.5000 0.8092; neighbours 3 O at 1.82–1.86 Å, 3 F at 2.21–2.25 Å
Fe ×1 at 0.4898 0.5000 0.5271; neighbours 3 O at 1.80–1.85 Å, 3 F at 2.24–2.39 Å
Fe ×1 at 0.5600 0.5000 0.1671; neighbours 3 O at 1.87–1.91 Å, 3 F at 2.09–2.15 Å
O ×1 at 0.7859 0.5000 0.7291; neighbours 3 Fe at 1.82–1.98 Å
O ×1 at 0.8172 0.5000 0.0649; neighbours 3 Fe at 1.87–1.91 Å
O ×1 at 0.7100 0.0000 0.2349; neighbours 3 Fe at 1.86–1.91 Å
O ×1 at 0.6959 0.0000 0.5595; neighbours 3 Fe at 1.85–2.00 Å
O ×1 at 0.2755 0.0000 0.7736; neighbours 3 Fe at 1.86–1.99 Å
O ×1 at 0.1791 0.5000 0.6027; neighbours 3 Fe at 1.80–1.99 Å
F ×1 at 0.8179 0.5000 0.3959; neighbours 3 Fe at 1.95–2.39 Å
F ×1 at 0.6970 0.0000 0.9004; neighbours 3 Fe at 1.93–2.21 Å
F ×1 at 0.3047 0.0000 0.4245; neighbours 3 Fe at 1.93–2.24 Å
F ×1 at 0.3136 0.0000 0.1036; neighbours 3 Fe at 2.08–2.09 Å
F ×1 at 0.2079 0.5000 0.9418; neighbours 3 Fe at 2.04–2.25 Å
F ×1 at 0.2061 0.5000 0.2647; neighbours 3 Fe at 2.04–2.15 Å
Volume 32.7 Å³ per formula unit, formation energy -2.037 eV/atom